Crystal structures (calculated, ±1.2 kcal/mol per atom)

### CuH12Sb2O6F8
Space group P2_1/c (No. 14), 58 atoms in the conventional cell
Cell: a = 4.913 Å, b = 17.931 Å, c = 7.712 Å, β = 118.04 °
Cu ×2 at 0.0000 0.0000 0.5000; neighbours 6 O at 1.96–2.37 Å
Sb ×4 at 0.6427 0.2162 0.0233; neighbours 4 F at 1.92–2.13 Å
H ×4 at 0.2646 0.3795 0.9719; neighbours 1 O at 0.98 Å
H ×4 at 0.5248 0.4411 0.6580; neighbours 1 O at 0.97 Å
H ×4 at 0.2608 0.4403 0.8254; neighbours 1 O at 0.99 Å
H ×4 at 0.4188 0.5212 0.6693; neighbours 1 O at 0.97 Å
H ×4 at 0.1648 0.4117 0.2901; neighbours 1 O at 0.98 Å
H ×4 at 0.8240 0.1117 0.6501; neighbours 1 O at 0.98 Å
O ×4 at 0.9659 0.4306 0.1904; neighbours 2 H at 0.98 Å, 1 Cu at 1.99 Å
O ×4 at 0.4961 0.0242 0.2454; neighbours 2 H at 0.97 Å, 1 Cu at 2.37 Å
O ×4 at 0.8589 0.9202 0.6122; neighbours 2 H at 0.98 Å, 1 Cu at 1.96 Å
F ×4 at 0.4607 0.6013 0.5430; neighbours 1 Sb at 2.13 Å
F ×4 at 0.5730 0.1857 0.2413; neighbours 1 Sb at 1.94 Å
F ×4 at 0.5649 0.3198 0.1114; neighbours 1 Sb at 2.07 Å
F ×4 at 0.7951 0.7216 0.6446; neighbours 1 Sb at 1.92 Å
Volume 299.8 Å³ per formula unit, formation energy -1052 kcal/mol

---

### CuH12SiO6F6
Space group P-1 (No. 2), 104 atoms in the conventional cell
Cell: a = 9.777 Å, b = 10.768 Å, c = 10.825 Å, α = 111.37 °, β = 107.38 °, γ = 107.01 °
Cu ×1 at 0.0000 0.0000 0.0000; neighbours 6 O at 1.99–2.21 Å
Cu ×1 at 0.5000 0.5000 0.0000; neighbours 6 O at 1.96–2.38 Å
Cu ×1 at 0.5000 0.0000 0.5000; neighbours 6 O at 1.96–2.38 Å
Cu ×1 at 0.0000 0.5000 0.5000; neighbours 6 O at 1.96–2.39 Å
Si ×1 at 0.5000 0.0000 0.0000; neighbours 6 F at 1.68 Å
Si ×1 at 0.0000 0.5000 0.0000; neighbours 6 F at 1.68 Å
Si ×1 at 0.0000 0.0000 0.5000; neighbours 6 F at 1.68 Å
Si ×1 at 0.5000 0.5000 0.5000; neighbours 6 F at 1.68 Å
H ×2 at 0.6766 0.8067 0.9002; neighbours 1 O at 0.97 Å
H ×2 at 0.7877 0.0921 0.9169; neighbours 1 O at 0.97 Å
H ×2 at 0.8711 0.0793 0.1737; neighbours 1 O at 0.97 Å
H ×2 at 0.7378 0.7317 0.7930; neighbours 1 O at 0.97 Å
H ×2 at 0.9564 0.2061 0.9538; neighbours 1 O at 0.97 Å
H ×2 at 0.0058 0.0448 0.2510; neighbours 1 O at 0.97 Å
H ×2 at 0.2413 0.3256 0.9701; neighbours 1 O at 0.97 Å
H ×2 at 0.2664 0.0356 0.3770; neighbours 1 O at 0.97 Å
H ×2 at 0.8881 0.6238 0.6584; neighbours 1 O at 0.97 Å
H ×2 at 0.2429 0.2616 0.8152; neighbours 1 O at 0.98 Å
H ×2 at 0.4224 0.1826 0.4424; neighbours 1 O at 0.98 Å
H ×2 at 0.9778 0.5550 0.7381; neighbours 1 O at 0.98 Å
H ×2 at 0.5113 0.5530 0.2575; neighbours 1 O at 0.97 Å
H ×2 at 0.2550 0.7408 0.3006; neighbours 1 O at 0.97 Å
H ×2 at 0.9519 0.7003 0.4407; neighbours 1 O at 0.97 Å
H ×2 at 0.5131 0.6918 0.2376; neighbours 1 O at 0.98 Å
H ×2 at 0.2787 0.7635 0.4596; neighbours 1 O at 0.98 Å
H ×2 at 0.8210 0.5418 0.3035; neighbours 1 O at 0.98 Å
H ×2 at 0.2710 0.6062 0.9498; neighbours 1 O at 0.97 Å
H ×2 at 0.3267 0.0532 0.6638; neighbours 1 O at 0.97 Å
H ×2 at 0.6643 0.3353 0.3846; neighbours 1 O at 0.97 Å
H ×2 at 0.3890 0.6776 0.8991; neighbours 1 O at 0.97 Å
H ×2 at 0.4963 0.1008 0.7800; neighbours 1 O at 0.97 Å
H ×2 at 0.7187 0.2169 0.3182; neighbours 1 O at 0.97 Å
O ×2 at 0.7710 0.7975 0.8969; neighbours 2 H at 0.97 Å, 1 Cu at 2.21 Å
O ×2 at 0.8898 0.1013 0.9183; neighbours 2 H at 0.97 Å, 1 Cu at 1.99 Å
O ×2 at 0.9739 0.0822 0.1834; neighbours 2 H at 0.97 Å, 1 Cu at 1.99 Å
O ×2 at 0.3101 0.3140 0.9226; neighbours 2 H at 0.97 Å, 1 Cu at 1.96 Å
O ×2 at 0.3769 0.0738 0.3925; neighbours 2 H at 0.97 Å, 1 Cu at 1.96 Å
O ×2 at 0.9824 0.6062 0.6802; neighbours 2 H at 0.97 Å, 1 Cu at 1.96 Å
O ×2 at 0.4803 0.5846 0.1849; neighbours 2 H at 0.97 Å, 1 Cu at 1.97 Å
O ×2 at 0.2989 0.8149 0.4041; neighbours 2 H at 0.97 Å, 1 Cu at 1.97 Å
O ×2 at 0.8932 0.5962 0.4106; neighbours 2 H at 0.97 Å, 1 Cu at 1.97 Å
O ×2 at 0.3245 0.5829 0.8882; neighbours 2 H at 0.97 Å, 1 Cu at 2.38 Å
O ×2 at 0.4400 0.1120 0.6973; neighbours 2 H at 0.97 Å, 1 Cu at 2.38 Å
O ×2 at 0.7436 0.3003 0.4109; neighbours 2 H at 0.97 Å, 1 Cu at 2.39 Å
F ×2 at 0.5078 0.8405 0.9072; neighbours 1 Si at 1.68 Å
F ×2 at 0.6058 0.0823 0.9301; neighbours 1 Si at 1.69 Å
F ×2 at 0.6727 0.0578 0.1481; neighbours 1 Si at 1.69 Å
F ×2 at 0.3031 0.3803 0.3873; neighbours 1 Si at 1.69 Å
F ×2 at 0.9188 0.6179 0.9960; neighbours 1 Si at 1.69 Å
F ×2 at 0.9229 0.0080 0.6221; neighbours 1 Si at 1.70 Å
F ×2 at 0.4598 0.5616 0.6459; neighbours 1 Si at 1.69 Å
F ×2 at 0.8150 0.3571 0.9200; neighbours 1 Si at 1.69 Å
F ×2 at 0.8960 0.0816 0.4357; neighbours 1 Si at 1.68 Å
F ×2 at 0.4718 0.6316 0.4628; neighbours 1 Si at 1.68 Å
F ×2 at 0.0140 0.5399 0.1702; neighbours 1 Si at 1.68 Å
F ×2 at 0.8451 0.8305 0.3720; neighbours 1 Si at 1.68 Å
Volume 225.9 Å³ per formula unit, formation energy -1017 kcal/mol

---

### CuH8SiO4F6
Space group P2_1/c (No. 14), 40 atoms in the conventional cell
Cell: a = 6.365 Å, b = 9.294 Å, c = 6.476 Å, β = 111.62 °
Cu ×2 at 0.5000 0.5000 0.0000; neighbours 4 O at 1.97 Å, 2 F at 2.22 Å
Si ×2 at 0.0000 0.0000 0.0000; neighbours 6 F at 1.68 Å
H ×4 at 0.2965 0.7222 0.0685; neighbours 1 O at 0.97 Å
H ×4 at 0.4743 0.2859 0.7309; neighbours 1 O at 0.97 Å
H ×4 at 0.1734 0.1611 0.4474; neighbours 1 O at 0.97 Å
H ×4 at 0.7568 0.5987 0.8075; neighbours 1 O at 0.98 Å
O ×4 at 0.4117 0.6562 0.1580; neighbours 2 H at 0.97 Å, 1 Cu at 1.97 Å
O ×4 at 0.3009 0.1327 0.5797; neighbours 2 H at 0.97 Å, 1 Cu at 1.97 Å
F ×4 at 0.8011 0.5765 0.5776; neighbours 1 Si at 1.68 Å
F ×4 at 0.9963 0.6457 0.3430; neighbours 1 Si at 1.69 Å
F ×4 at 0.2044 0.5789 0.7161; neighbours 1 Si at 1.69 Å, 1 Cu at 2.22 Å
Volume 178.1 Å³ per formula unit, formation energy -854 kcal/mol

---

### CuZrH8O4F6
Space group P2_1/c (No. 14), 40 atoms in the conventional cell
Cell: a = 5.635 Å, b = 9.987 Å, c = 7.513 Å, β = 103.60 °
Zr ×2 at 0.5000 0.0000 0.5000; neighbours 6 F at 1.98–2.02 Å
Cu ×2 at 0.0000 0.0000 0.0000; neighbours 4 O at 1.97 Å, 2 F at 2.24 Å
H ×4 at 0.7782 0.1481 0.1969; neighbours 1 O at 0.97 Å
H ×4 at 0.7847 0.2207 0.0142; neighbours 1 O at 0.97 Å
H ×4 at 0.7678 0.8672 0.1989; neighbours 1 O at 0.97 Å
H ×4 at 0.7583 0.7900 0.0158; neighbours 1 O at 0.97 Å
O ×4 at 0.7606 0.8790 0.0691; neighbours 2 H at 0.97 Å, 1 Cu at 1.97 Å
O ×4 at 0.8735 0.1581 0.1051; neighbours 2 H at 0.97 Å, 1 Cu at 1.97 Å
F ×4 at 0.7505 0.4581 0.2268; neighbours 1 Zr at 1.98 Å, 1 Cu at 2.24 Å
F ×4 at 0.7277 0.8683 0.4222; neighbours 1 Zr at 2.02 Å
F ×4 at 0.6337 0.1500 0.3718; neighbours 1 Zr at 2.02 Å
Volume 205.5 Å³ per formula unit, formation energy -907 kcal/mol

---

### CuHfO4F6
Space group Pc (No. 7), 24 atoms in the conventional cell
Cell: a = 7.325 Å, b = 7.482 Å, c = 7.728 Å, β = 112.24 °
Hf ×2 at 0.0076 0.2462 0.4860; neighbours 6 F at 1.93–2.04 Å
Cu ×2 at 0.0022 0.7476 0.4835; neighbours 4 F at 1.89 Å
O ×2 at 0.4894 0.3640 0.1521; neighbours 2 O at 1.26 Å
O ×2 at 0.4668 0.3113 0.9906; neighbours 1 O at 1.26 Å
O ×2 at 0.3432 0.3487 0.2009; neighbours 1 O at 1.27 Å
O ×2 at 0.6606 0.1484 0.7732
F ×2 at 0.9527 0.2354 0.2077; neighbours 1 Cu at 1.90 Å, 1 Hf at 2.03 Å
F ×2 at 0.0467 0.2701 0.7581; neighbours 1 Cu at 1.89 Å, 1 Hf at 2.02 Å
F ×2 at 0.7433 0.8443 0.9387; neighbours 1 Hf at 1.95 Å
F ×2 at 0.2759 0.6792 0.0409; neighbours 1 Hf at 1.93 Å
F ×2 at 0.9165 0.5054 0.4522; neighbours 1 Cu at 1.90 Å, 1 Hf at 2.04 Å
F ×2 at 0.0950 0.9867 0.5159; neighbours 1 Cu at 1.90 Å, 1 Hf at 2.03 Å
Volume 196.0 Å³ per formula unit, formation energy -484 kcal/mol

---

### K2CuI2F2
Space group P1 (No. 1), 7 atoms in the conventional cell
Cell: a = 5.093 Å, b = 5.097 Å, c = 7.184 Å, α = 101.19 °, β = 101.53 °, γ = 90.30 °
K ×1 at 0.9356 0.4417 0.4937; neighbours 4 F at 2.54–2.66 Å, 3 I at 3.57–3.89 Å
K ×1 at 0.4395 0.9380 0.4942; neighbours 4 F at 2.54–2.66 Å, 3 I at 3.57–3.88 Å
Cu ×1 at 0.0520 0.0500 0.8953; neighbours 1 F at 2.01 Å, 4 I at 2.67 Å
I ×1 at 0.0837 0.5822 0.0112; neighbours 2 Cu at 2.67 Å, 3 K at 3.57–3.89 Å
I ×1 at 0.5855 0.0808 0.0120; neighbours 2 Cu at 2.67 Å, 3 K at 3.57–3.88 Å
F ×1 at 0.9701 0.9714 0.6036; neighbours 1 Cu at 2.01 Å, 4 K at 2.65 Å
F ×1 at 0.4337 0.4359 0.4901; neighbours 4 K at 2.54 Å
Volume 179.0 Å³ per formula unit, formation energy -265 kcal/mol